Crystal structures of Ba4MgCo4O10 (calculated, from a machine-learned potential, ±7 meV/atom)

A) P1, 293.0 Å³ per formula unit, relative energy 45 meV/atom; a = 6.098 Å, b = 6.124 Å, c = 8.858 Å, α = 105.7 °, β = 102.9 °, γ = 104.4 °
   Ba: 8 to 9 O at 2.55–3.53 Å
   Mg: 4 O at 1.92–2.00 Å
   Co: 4 to 5 O at 1.76–2.30 Å
   O: 1 to 2 Co at 1.76–2.30 Å, 2 to 4 Ba at 2.55–3.53 Å, 0 to 1 Mg at 1.92–2.00 Å

B) Cm, 283.0 Å³ per formula unit, relative energy 0 meV/atom; a = 7.854 Å, b = 18.292 Å, c = 5.431 Å, β = 133.5 °
   Ba: 9 O at 2.65–3.50 Å
   Mg: 5 O at 2.03–2.21 Å
   Co: 4 O at 1.83–1.97 Å
   O: 1 to 2 Co at 1.83–1.97 Å, 2 to 4 Ba at 2.65–3.50 Å, 0 to 1 Mg at 2.03–2.21 Å